## Crystal structure (calculated, from a machine-learned potential, ±0.03 eV per atom)

Mn2Nb2O9
Space group C2/c (No. 15), 52 atoms in the conventional cell
Cell: a = 8.506 Å, b = 4.815 Å, c = 14.106 Å, β = 95.19 °
Mn ×8 at 0.8346 0.5073 0.0001; neighbours 6 O at 1.85–1.92 Å, 2 Mn at 2.74–2.81 Å
Nb ×8 at 0.9552 0.9970 0.3418; neighbours 6 O at 1.76–2.30 Å, 1 Nb at 2.77 Å
O ×8 at 0.8114 0.8267 0.4261; neighbours 2 Mn at 1.90–1.92 Å, 1 Nb at 1.96 Å
O ×8 at 0.8522 0.1728 0.2459; neighbours 2 Nb at 1.76–2.30 Å
O ×8 at 0.5089 0.1517 0.5726; neighbours 2 Mn at 1.89 Å, 1 Nb at 2.08 Å
O ×8 at 0.6682 0.3251 0.4261; neighbours 2 Mn at 1.85 Å, 1 Nb at 2.23 Å
O ×4 at 0.0000 0.7209 0.2500; neighbours 2 Nb at 1.92 Å
Volume 143.8 Å³ per formula unit, formation energy -28.75 eV per formula unit